# Relaxed crystal structures (calculated, ±0.05 eV per atom)

### BiRu2C6O6
Space group P2_1/c (No. 14), 60 atoms in the conventional cell
Cell: a = 11.323 Å, b = 7.273 Å, c = 16.755 Å, β = 131.86 °
Bi ×4 at 0.5330 0.2426 0.5401; neighbours 4 Ru at 2.83 Å, 1 Bi at 3.67 Å
Ru ×4 at 0.6972 0.5678 0.6555; neighbours 3 C at 1.88–1.91 Å, 2 Bi at 2.83 Å, 2 Ru at 2.92 Å
Ru ×4 at 0.3594 0.5288 0.5368; neighbours 3 C at 1.88–1.91 Å, 2 Bi at 2.83 Å, 2 Ru at 2.92 Å
C ×4 at 0.7267 0.7887 0.7282; neighbours 1 O at 1.14 Å, 1 Ru at 1.91 Å
C ×4 at 0.8964 0.5839 0.6950; neighbours 1 O at 1.15 Å, 1 Ru at 1.88 Å
C ×4 at 0.7722 0.4195 0.7757; neighbours 1 O at 1.14 Å, 1 Ru at 1.91 Å
C ×4 at 0.1913 0.7028 0.4717; neighbours 1 O at 1.14 Å, 1 Ru at 1.91 Å
C ×4 at 0.2387 0.3319 0.5274; neighbours 1 O at 1.14 Å, 1 Ru at 1.91 Å
C ×4 at 0.4566 0.5908 0.6782; neighbours 1 O at 1.15 Å, 1 Ru at 1.88 Å
O ×4 at 0.7505 0.9177 0.7759; neighbours 1 C at 1.14 Å
O ×4 at 0.0231 0.5988 0.7279; neighbours 1 C at 1.15 Å
O ×4 at 0.8189 0.3337 0.8486; neighbours 1 C at 1.14 Å
O ×4 at 0.0912 0.8069 0.4349; neighbours 1 C at 1.14 Å
O ×4 at 0.1677 0.2158 0.5241; neighbours 1 C at 1.14 Å
O ×4 at 0.5047 0.6275 0.7619; neighbours 1 C at 1.15 Å
Volume 256.9 Å³ per formula unit, formation energy −9.76 eV per formula unit

---

### BiRu5C18O18
Space group P-1 (No. 2), 168 atoms in the conventional cell
Cell: a = 11.121 Å, b = 15.816 Å, c = 17.001 Å, α = 73.31 °, β = 89.18 °, γ = 81.72 °
Bi: neighbours 4 Ru at 2.67–2.75 Å
Ru: neighbours 3 to 4 C at 1.88–1.96 Å, 0 to 1 Bi at 2.67–2.75 Å, 1 to 2 Ru at 2.85–3.00 Å
C: neighbours 1 O at 1.13–1.15 Å, 1 Ru at 1.88–1.96 Å
O: neighbours 1 C at 1.13–1.15 Å
Volume 708.3 Å³ per formula unit, formation energy −28.07 eV per formula unit

---

### YCBi2
Space group P1 (No. 1), 32 atoms in the conventional cell
Cell: a = 8.443 Å, b = 9.918 Å, c = 10.304 Å, α = 80.20 °, β = 80.68 °, γ = 74.57 °
Y ×1 at 0.5665 0.1868 0.7371; neighbours 2 C at 2.36–2.48 Å, 9 Bi at 3.17–4.21 Å, 2 Y at 3.80–4.29 Å
Y ×1 at 0.3007 0.8244 0.1944; neighbours 3 C at 2.45–2.66 Å, 8 Bi at 3.05–4.20 Å, 2 Y at 3.31–3.73 Å
Y ×1 at 0.6210 0.8271 0.3399; neighbours 2 C at 2.32–2.36 Å, 3 Y at 3.31–4.35 Å, 8 Bi at 3.31–3.81 Å
Y ×1 at 0.7295 0.3402 0.0442; neighbours 1 C at 2.25 Å, 9 Bi at 3.11–3.77 Å, 3 Y at 3.99–4.30 Å
Y ×1 at 0.8155 0.9087 0.9771; neighbours 3 C at 2.38–2.53 Å, 6 Bi at 3.13–3.88 Å, 5 Y at 3.43–4.30 Å
Y ×1 at 0.2232 0.7850 0.8584; neighbours 1 C at 2.30 Å, 7 Bi at 3.16–3.62 Å, 3 Y at 3.43–3.94 Å
Y ×1 at 0.8736 0.7060 0.6931; neighbours 2 C at 2.34–2.46 Å, 7 Bi at 3.14–3.69 Å, 3 Y at 3.72–4.35 Å
Y ×1 at 0.1419 0.3220 0.1961; neighbours 2 C at 2.34–2.38 Å, 11 Bi at 3.22–4.05 Å, 1 Y at 3.99 Å
Bi ×1 at 0.2230 0.0333 0.4041; neighbours 3 Y at 3.12–3.46 Å, 4 Bi at 3.13–3.67 Å
Bi ×1 at 0.5159 0.9105 0.6508; neighbours 1 C at 2.36 Å, 4 Bi at 3.12–3.68 Å, 4 Y at 3.17–3.36 Å
Bi ×1 at 0.4141 0.5042 0.2095; neighbours 1 C at 2.39 Å, 3 Y at 3.05–3.31 Å, 5 Bi at 3.27–3.68 Å
Bi ×1 at 0.3453 0.4477 0.8948; neighbours 5 Bi at 3.09–3.58 Å, 4 Y at 3.20–3.64 Å
Bi ×1 at 0.7611 0.4223 0.7375; neighbours 1 C at 2.32 Å, 3 Y at 3.11–3.19 Å, 3 Bi at 3.12–3.65 Å
Bi ×1 at 0.9733 0.5715 0.9806; neighbours 2 Bi at 3.09–3.34 Å, 5 Y at 3.18–3.39 Å
Bi ×1 at 0.9650 0.0211 0.6683; neighbours 1 C at 2.39 Å, 2 Bi at 3.21–3.67 Å, 4 Y at 3.34–3.37 Å
Bi ×1 at 0.5112 0.1671 0.4283; neighbours 5 Bi at 3.12–3.68 Å, 3 Y at 3.33–4.05 Å
Bi ×1 at 0.9274 0.0174 0.2192; neighbours 2 C at 2.31–2.42 Å, 5 Y at 3.22–3.87 Å, 3 Bi at 3.43–3.46 Å
Bi ×1 at 0.1506 0.1221 0.9237; neighbours 2 C at 2.26–2.39 Å, 3 Bi at 3.30–3.67 Å, 6 Y at 3.40–3.88 Å
Bi ×1 at 0.5692 0.7091 0.9671; neighbours 1 C at 2.38 Å, 5 Y at 3.12–3.55 Å, 3 Bi at 3.27–3.55 Å
Bi ×1 at 0.3986 0.6054 0.5706; neighbours 3 C at 2.29–2.39 Å, 4 Bi at 3.45–3.68 Å, 4 Y at 3.60–4.20 Å
Bi ×1 at 0.4772 0.1136 0.0661; neighbours 1 C at 2.40 Å, 6 Y at 3.13–3.75 Å, 2 Bi at 3.30–3.47 Å
Bi ×1 at 0.7399 0.4255 0.3761; neighbours 3 C at 2.31–2.47 Å, 3 Bi at 3.32–3.52 Å, 3 Y at 3.57–3.81 Å
Bi ×1 at 0.0133 0.6748 0.3767; neighbours 2 C at 2.32–2.36 Å, 4 Y at 3.31–4.05 Å, 3 Bi at 3.38–3.65 Å
Bi ×1 at 0.1151 0.3683 0.5806; neighbours 2 C at 2.30–2.33 Å, 3 Bi at 3.12–3.67 Å, 3 Y at 3.69–4.21 Å
C ×1 at 0.6041 0.3872 0.5875; neighbours 3 Bi at 2.31–2.39 Å, 1 Y at 2.36 Å
C ×1 at 0.5052 0.6341 0.3455; neighbours 3 Bi at 2.35–2.47 Å, 2 Y at 2.36–2.66 Å
C ×1 at 0.0086 0.4415 0.3810; neighbours 3 Bi at 2.30–2.33 Å, 1 Y at 2.38 Å
C ×1 at 0.9826 0.2199 0.0949; neighbours 2 Y at 2.25–2.34 Å, 2 Bi at 2.26–2.31 Å
C ×1 at 0.1276 0.6000 0.5792; neighbours 3 Bi at 2.29–2.36 Å, 1 Y at 2.34 Å
C ×1 at 0.0961 0.9040 0.0359; neighbours 3 Y at 2.30–2.53 Å, 2 Bi at 2.39–2.42 Å
C ×1 at 0.7260 0.9367 0.7632; neighbours 2 Bi at 2.36–2.39 Å, 3 Y at 2.39–2.48 Å
C ×1 at 0.5779 0.8626 0.1186; neighbours 3 Y at 2.32–2.45 Å, 2 Bi at 2.38–2.40 Å
Volume 101.7 Å³ per formula unit, formation energy 0.87 eV per formula unit